## Relaxed crystal structures (calculated, from a machine-learned potential, ±0.05 eV per atom)

PN2
Space group P1 (No. 1), 12 atoms in the conventional cell
Cell: a = 4.895 Å, b = 4.987 Å, c = 6.411 Å, α = 96.76 °, β = 93.77 °, γ = 101.40 °
P ×1 at 0.8399 0.5069 0.3730; neighbours 4 N at 1.57–1.75 Å
P ×1 at 0.2143 0.9693 0.8873; neighbours 4 N at 1.56–1.75 Å
P ×1 at 0.2853 0.5128 0.1271; neighbours 4 N at 1.59–1.64 Å
P ×1 at 0.6527 0.0424 0.6097; neighbours 4 N at 1.53–1.71 Å
N ×1 at 0.7411 0.7261 0.5753; neighbours 1 N at 1.38 Å, 2 P at 1.71–1.75 Å
N ×1 at 0.2692 0.6848 0.9349; neighbours 2 P at 1.56–1.59 Å
N ×1 at 0.1577 0.1888 0.0697; neighbours 2 P at 1.58–1.60 Å
N ×1 at 0.7920 0.2122 0.4461; neighbours 2 P at 1.53–1.57 Å
N ×1 at 0.6182 0.5149 0.1802; neighbours 2 P at 1.60–1.64 Å
N ×1 at 0.3994 0.1077 0.7165; neighbours 2 P at 1.53–1.60 Å
N ×1 at 0.1481 0.6334 0.3325; neighbours 2 P at 1.57–1.62 Å
N ×1 at 0.8821 0.9007 0.7478; neighbours 1 N at 1.38 Å, 2 P at 1.70–1.75 Å
Volume 37.9 Å³ per formula unit, formation energy 0.82 eV per formula unit

---

RbP4N7
Space group Pnma (No. 62), 48 atoms in the conventional cell
Cell: a = 9.861 Å, b = 12.284 Å, c = 4.667 Å
Rb ×4 at 0.6491 0.7500 0.7730; neighbours 16 N at 2.92–3.71 Å
P ×8 at 0.9115 0.8697 0.2872; neighbours 4 N at 1.58–1.73 Å
P ×8 at 0.6565 0.9995 0.2802; neighbours 4 N at 1.57–1.71 Å
N ×4 at 0.8688 0.7500 0.2045; neighbours 2 P at 1.58 Å, 4 Rb at 2.96–3.69 Å
N ×8 at 0.8874 0.8940 0.6192; neighbours 2 P at 1.57–1.60 Å, 2 Rb at 3.03–3.17 Å
N ×8 at 0.5607 0.8980 0.3204; neighbours 2 P at 1.58–1.59 Å, 2 Rb at 2.92–3.25 Å
N ×8 at 0.8003 0.9568 0.1166; neighbours 3 P at 1.69–1.73 Å, 2 Rb at 3.35–3.71 Å
Volume 141.3 Å³ per formula unit, formation energy -6.68 eV per formula unit